## Relaxed crystal structure (computed, ±0.03 eV/atom)

### LiNiMn2O6
Space group C2/c (No. 15), 40 atoms in the conventional cell
Cell: a = 8.582 Å, b = 4.874 Å, c = 10.172 Å, β = 98.44 °
Li ×4 at 0.5000 0.3623 0.2500
Mn ×8 at 0.4168 0.2518 0.5035
Ni ×4 at 0.2500 0.7500 0.5000
O ×8 at 0.5872 0.4347 0.6041
O ×8 at 0.4344 0.9088 0.5966
O ×8 at 0.7340 0.5805 0.4048
Volume 105.2 Å³ per formula unit, formation energy −1.710 eV/atom

---

## Relaxed crystal structures (±0.03 eV per atom)

Li2NiMn3O8
Space group C2/m (No. 12), 28 atoms in the conventional cell
Cell: a = 9.881 Å, b = 5.718 Å, c = 5.784 Å, β = 123.74 °
Li ×2; neighbours 6 O at 2.17–2.18 Å
Li ×2; neighbours 6 O at 2.06–2.11 Å
Mn ×4; neighbours 6 O at 1.88–1.92 Å
Mn ×2; neighbours 6 O at 1.91–1.94 Å
Ni ×2; neighbours 6 O at 2.02 Å
O ×8; neighbours 2 Mn at 1.89–1.91 Å, 1 Ni at 2.03 Å, 2 Li at 2.06–2.17 Å
O ×4; neighbours 2 Mn at 1.88 Å, 1 Ni at 2.02 Å, 1 Li at 2.11 Å
O ×4; neighbours 3 Mn at 1.92–1.94 Å, 1 Li at 2.18 Å
Volume 135.9 Å³ per formula unit, formation energy -26.50 eV per formula unit

Li3Ni3MnO8
Space group R-3 (No. 148), 45 atoms in the conventional cell
Cell: a = 5.695 Å, c = 14.262 Å
Li ×9; neighbours 6 O at 1.99–2.18 Å
Mn ×3; neighbours 6 O at 1.89 Å
Ni ×9; neighbours 6 O at 1.89–2.09 Å
O ×6; neighbours 3 Ni at 1.91 Å, 3 Li at 2.16 Å
O ×18; neighbours 2 Ni at 1.89–2.09 Å, 1 Mn at 1.89 Å, 2 Li at 1.99–2.18 Å
Volume 133.6 Å³ per formula unit, formation energy -24.19 eV per formula unit
Same arrangement of atoms: Li3MnV3O8, Li3Ni3FeO8